Crystal structures (calculated, from a machine-learned potential, ±0.03 eV/atom)

GeSe
Space group Fm-3m (No. 225), 8 atoms in the conventional cell
Cell: a = 5.583 Å
Ge ×4; neighbours 6 Se at 2.79 Å
Se ×4; neighbours 6 Ge at 2.79 Å
Volume 43.5 Å³ per formula unit, formation energy -0.197 eV/atom
Same arrangement of atoms: GdS, TbS, CrTe, NdS

---

GeSe2
Space group P2_1/c (No. 14), 48 atoms in the conventional cell
Cell: a = 6.998 Å, b = 16.821 Å, c = 11.771 Å, β = 90.88 °
Ge ×4; neighbours 4 Se at 2.36 Å
Ge ×4; neighbours 4 Se at 2.34–2.36 Å
Ge ×4; neighbours 4 Se at 2.36–2.37 Å
Ge ×4; neighbours 4 Se at 2.35 Å
Se ×4; neighbours 2 Ge at 2.35 Å
Se ×4; neighbours 2 Ge at 2.37 Å
Se ×4; neighbours 2 Ge at 2.36 Å
Se ×4; neighbours 2 Ge at 2.34–2.37 Å
Se ×4; neighbours 2 Ge at 2.34–2.36 Å
Se ×4; neighbours 2 Ge at 2.35 Å
Se ×4; neighbours 2 Ge at 2.35–2.37 Å
Se ×4; neighbours 2 Ge at 2.36 Å
Volume 86.6 Å³ per formula unit, formation energy -0.318 eV/atom

---

Crystal structures (±0.7 kcal/mol per atom)

### GeSe2
Space group I-42d (No. 122), 12 atoms in the conventional cell
Cell: a = 5.667 Å, c = 9.769 Å
Ge ×4 at 0.0000 0.0000 0.0000; neighbours 4 Se at 2.36 Å
Se ×8 at 0.7540 0.7500 0.6250; neighbours 2 Ge at 2.36 Å
Volume 78.4 Å³ per formula unit, formation energy -22 kcal/mol

### Ge4Se9
Space group Pca2_1 (No. 29), 52 atoms in the conventional cell
Cell: a = 17.747 Å, b = 6.991 Å, c = 12.023 Å
Ge ×4 at 0.8315 0.6889 0.2117; neighbours 4 Se at 2.34–2.36 Å
Ge ×4 at 0.7745 0.1913 0.1999; neighbours 4 Se at 2.35–2.36 Å
Ge ×4 at 0.5408 0.3247 0.6333; neighbours 4 Se at 2.36–2.37 Å
Ge ×4 at 0.1456 0.1787 0.1346; neighbours 4 Se at 2.35–2.37 Å
Se ×4 at 0.5530 0.7449 0.0005; neighbours 2 Ge at 2.36 Å
Se ×4 at 0.7577 0.7120 0.0514; neighbours 2 Ge at 2.34–2.35 Å
Se ×4 at 0.0424 0.3386 0.6550; neighbours 2 Ge at 2.35–2.37 Å
Se ×4 at 0.6486 0.2059 0.5411; neighbours 2 Ge at 2.35 Å
Se ×4 at 0.8224 0.9619 0.3258; neighbours 2 Ge at 2.36 Å
Se ×4 at 0.1104 0.3290 0.3032; neighbours 1 Ge at 2.37 Å, 1 Se at 2.37 Å
Se ×4 at 0.8530 0.1596 0.6519; neighbours 2 Ge at 2.35–2.37 Å
Se ×4 at 0.7852 0.4453 0.3284; neighbours 2 Ge at 2.35 Å
Se ×4 at 0.9926 0.1693 0.3017; neighbours 1 Se at 2.37 Å, 1 Ge at 2.37 Å
Volume 372.9 Å³ per formula unit, formation energy -88 kcal/mol

### Sr2Ge2Se5
Space group P2_1/c (No. 14), 36 atoms in the conventional cell
Cell: a = 8.400 Å, b = 12.241 Å, c = 12.007 Å, β = 130.52 °
Sr ×4 at 0.9607 0.1979 0.5211; neighbours 8 Se at 3.05–3.67 Å
Sr ×4 at 0.4866 0.3383 0.5319; neighbours 9 Se at 3.11–3.57 Å
Ge ×4 at 0.9874 0.9806 0.1879; neighbours 3 Se at 2.32–2.37 Å, 1 Ge at 2.42 Å
Ge ×4 at 0.3416 0.4492 0.8361; neighbours 3 Se at 2.33–2.44 Å, 1 Ge at 2.42 Å
Se ×4 at 0.4016 0.4105 0.0599; neighbours 2 Ge at 2.38–2.44 Å, 2 Sr at 3.20–3.67 Å
Se ×4 at 0.4357 0.2059 0.2787; neighbours 1 Ge at 2.33 Å, 4 Sr at 3.22–3.35 Å
Se ×4 at 0.7520 0.4426 0.4564; neighbours 1 Ge at 2.32 Å, 3 Sr at 3.17–3.40 Å
Se ×4 at 0.1768 0.5077 0.2134; neighbours 1 Ge at 2.35 Å, 4 Sr at 3.08–3.57 Å
Se ×4 at 0.9789 0.2124 0.7929; neighbours 1 Ge at 2.37 Å, 4 Sr at 3.05–3.53 Å
Volume 234.6 Å³ per formula unit, formation energy -261 kcal/mol